Relaxed crystal structures (calculated, from a machine-learned potential, ±1.5 kcal/mol per atom)

DyPaRu2
Space group Fm-3m (No. 225), 16 atoms in the conventional cell
Cell: a = 6.784 Å
Dy ×4 at 0.5000 0.5000 0.5000
Pa ×4 at 0.0000 0.0000 0.0000
Ru ×8 at 0.2500 0.7500 0.7500
Volume 78.1 Å³ per formula unit, formation energy −40 kcal/mol

DyPaTc2
Space group Fm-3m (No. 225), 16 atoms in the conventional cell
Cell: a = 6.798 Å
Dy ×4 at 0.5000 0.5000 0.5000
Pa ×4 at 0.0000 0.0000 0.0000
Tc ×8 at 0.2500 0.7500 0.7500
Volume 78.5 Å³ per formula unit, formation energy −15 kcal/mol

Dy2Pd2Pb
Space group P4/mbm (No. 127), 10 atoms in the conventional cell
Cell: a = 7.704 Å, c = 3.638 Å
Dy ×4 at 0.1725 0.6725 0.5000
Pd ×4 at 0.8740 0.6260 0.0000
Pb ×2 at 0.5000 0.5000 0.0000
Volume 108.0 Å³ per formula unit, formation energy −108 kcal/mol

DyRh2Pb
Space group Fm-3m (No. 225), 16 atoms in the conventional cell
Cell: a = 6.614 Å
Dy ×4 at 0.0000 0.5000 0.5000
Rh ×8 at 0.7500 0.7500 0.7500
Pb ×4 at 0.0000 0.0000 0.5000
Volume 72.3 Å³ per formula unit, formation energy −60 kcal/mol

Pb3Dy2Sn3S12
Space group Pmc2_1 (No. 26), 40 atoms in the conventional cell
Cell: a = 3.875 Å, b = 20.124 Å, c = 11.473 Å
Dy ×2 at 0.5000 0.5882 0.6442
Dy ×2 at 0.5000 0.1062 0.8273
Sn ×2 at 0.0000 0.2496 0.0025
Sn ×2 at 0.0000 0.0903 0.5201
Sn ×2 at 0.0000 0.5714 0.9918
Pb ×2 at 0.5000 0.2622 0.4059
Pb ×2 at 0.5000 0.0859 0.2077
Pb ×2 at 0.5000 0.3775 0.7689
S ×2 at 0.0000 0.1246 0.9952
S ×2 at 0.0000 0.3731 0.9795
S ×2 at 0.0000 0.4902 0.6828
S ×2 at 0.5000 0.7395 0.6466
S ×2 at 0.5000 0.2435 0.8498
S ×2 at 0.5000 0.1609 0.6018
S ×2 at 0.5000 0.0194 0.4367
S ×2 at 0.5000 0.5049 0.9357
S ×2 at 0.0000 0.1598 0.3385
S ×2 at 0.0000 0.0316 0.7129
S ×2 at 0.0000 0.6379 0.8040
S ×2 at 0.0000 0.3239 0.5975
Volume 447.4 Å³ per formula unit, formation energy −458 kcal/mol

DyPd
Space group Pm-3m (No. 221), 2 atoms in the conventional cell
Cell: a = 3.461 Å
Dy ×1 at 0.5000 0.5000 0.5000
Pd ×1 at 0.0000 0.0000 0.0000
Volume 41.5 Å³ per formula unit, formation energy −42 kcal/mol